Relaxed crystal structures (computed, ±0.05 eV per atom)

YCo5Si3
Space group P6_3/m (No. 176), 54 atoms in the conventional cell
Cell: a = 14.661 Å, c = 3.695 Å
Y ×6 at 0.6064 0.7071 0.7500; neighbours 8 Si at 2.89–3.76 Å, 12 Co at 2.94–3.49 Å, 2 Y at 3.69 Å
Co ×6 at 0.7343 0.5870 0.7500; neighbours 4 Si at 2.31–2.33 Å, 5 Co at 2.48–2.74 Å, 3 Y at 2.94–3.15 Å
Co ×6 at 0.9256 0.4592 0.7500; neighbours 4 Si at 2.30–2.33 Å, 5 Co at 2.48–2.71 Å, 3 Y at 3.01–3.16 Å
Co ×6 at 0.8719 0.9006 0.7500; neighbours 3 Si at 2.25–2.43 Å, 9 Co at 2.49–2.96 Å, 1 Y at 3.49 Å
Co ×6 at 0.4279 0.7752 0.7500; neighbours 5 Si at 2.25–2.39 Å, 6 Co at 2.60–2.74 Å, 2 Y at 3.23–3.29 Å
Co ×6 at 0.7330 0.9511 0.7500; neighbours 4 Si at 2.26–2.32 Å, 5 Co at 2.49–2.82 Å, 3 Y at 3.03–3.10 Å
Si ×6 at 0.7615 0.4435 0.7500; neighbours 6 Co at 2.30–2.39 Å, 2 Si at 2.63 Å, 2 Y at 2.89 Å
Si ×6 at 0.8824 0.7528 0.7500; neighbours 7 Co at 2.25–2.43 Å, 3 Y at 2.93–3.76 Å
Si ×6 at 0.5690 0.9385 0.7500; neighbours 7 Co at 2.25–2.33 Å, 3 Y at 2.89–3.70 Å
Volume 114.6 Å³ per formula unit, formation energy -5.29 eV per formula unit
Same arrangement of atoms: HoCo5Si3, DyCo5Si3

---

Sn4P3O12
Space group Iba2 (No. 45), 76 atoms in the conventional cell
Cell: a = 8.879 Å, b = 9.731 Å, c = 13.912 Å
Sn ×8 at 0.3163 0.9832 0.5996; neighbours 3 O at 2.02 Å
Sn ×8 at 0.4697 0.8006 0.3095; neighbours 3 O at 2.07–2.11 Å
P ×8 at 0.7196 0.7645 0.4635; neighbours 4 O at 1.53–1.55 Å
P ×4 at 0.0000 0.0000 0.7251; neighbours 4 O at 1.53–1.55 Å
O ×8 at 0.7507 0.6100 0.4768; neighbours 1 P at 1.54 Å, 1 Sn at 2.02 Å
O ×8 at 0.7962 0.8120 0.3707; neighbours 1 P at 1.53 Å, 1 Sn at 2.07 Å
O ×8 at 0.9230 0.8872 0.7834; neighbours 1 P at 1.53 Å, 1 Sn at 2.09 Å
O ×8 at 0.8793 0.9259 0.1636; neighbours 1 P at 1.55 Å, 1 Sn at 2.03 Å
O ×8 at 0.0528 0.7000 0.4518; neighbours 1 P at 1.53 Å, 1 Sn at 2.11 Å
O ×8 at 0.2760 0.6631 0.5557; neighbours 1 P at 1.55 Å, 1 Sn at 2.03 Å
Volume 300.5 Å³ per formula unit, formation energy -38.48 eV per formula unit

---

OsB4
Space group P2_1/m (No. 11), 20 atoms in the conventional cell
Cell: a = 4.802 Å, b = 4.814 Å, c = 7.115 Å, β = 96.23 °
B ×4 at 0.5372 0.5505 0.3790; neighbours 5 B at 1.70–1.92 Å, 2 Os at 2.22–2.30 Å
B ×4 at 0.1257 0.5452 0.6918; neighbours 5 B at 1.72–1.98 Å, 2 Os at 2.15–2.24 Å
B ×4 at 0.8307 0.5602 0.0373; neighbours 3 B at 1.83–1.98 Å, 4 Os at 2.15–2.27 Å
B ×4 at 0.1913 0.0608 0.4469; neighbours 5 B at 1.70–1.87 Å, 1 Os at 2.29 Å
Os ×2 at 0.1820 0.7500 0.2033; neighbours 10 B at 2.15–2.29 Å, 3 Os at 2.82–3.06 Å
Os ×2 at 0.4533 0.7500 0.8710; neighbours 8 B at 2.15–2.30 Å, 5 Os at 2.82–3.06 Å
Volume 40.9 Å³ per formula unit, formation energy 0.71 eV per formula unit

---

Na2O2
Space group P-62m (No. 189), 12 atoms in the conventional cell
Cell: a = 6.151 Å, c = 4.436 Å
Na ×3 at 0.0000 0.6996 0.0000; neighbours 6 O at 2.29–2.35 Å
Na ×3 at 0.0000 0.3655 0.5000; neighbours 6 O at 2.37–2.43 Å
O ×4 at 0.6667 0.3333 0.8258; neighbours 1 O at 1.55 Å, 6 Na at 2.29–2.43 Å
O ×2 at 0.0000 0.0000 0.3280; neighbours 1 O at 1.53 Å, 6 Na at 2.35–2.37 Å
Volume 48.5 Å³ per formula unit, formation energy -5.18 eV per formula unit
Same arrangement of atoms: K2O2

---

Ga3P6O31
Space group Cc (No. 9), 160 atoms in the conventional cell
Cell: a = 7.950 Å, b = 15.177 Å, c = 17.446 Å, β = 91.46 °
Ga ×4 at 0.5003 0.5275 0.0645; neighbours 5 O at 1.78–2.25 Å
Ga ×4 at 0.5037 0.8436 0.9302; neighbours 6 O at 1.91–1.99 Å
Ga ×4 at 0.4990 0.8345 0.1938; neighbours 6 O at 1.92–2.01 Å
P ×4 at 0.2438 0.7347 0.8300; neighbours 4 O at 1.48–1.59 Å
P ×4 at 0.9770 0.5197 0.8273; neighbours 4 O at 1.48–1.59 Å
P ×4 at 0.7881 0.7572 0.8253; neighbours 4 O at 1.47–1.59 Å
P ×4 at 0.3539 0.7112 0.0585; neighbours 4 O at 1.49–1.62 Å
P ×4 at 0.3665 0.9716 0.0664; neighbours 4 O at 1.50–1.57 Å
P ×4 at 0.7994 0.8503 0.0631; neighbours 4 O at 1.49–1.65 Å
O ×4 at 0.1455 0.7420 0.7571; neighbours 1 P at 1.48 Å, 1 Ga at 1.96 Å
O ×4 at 0.0583 0.5619 0.7611; neighbours 1 P at 1.48 Å, 1 Ga at 2.01 Å
O ×4 at 0.8084 0.6927 0.7627; neighbours 1 P at 1.48 Å, 1 Ga at 2.00 Å
O ×4 at 0.3635 0.6511 0.8373; neighbours 1 P at 1.59 Å
O ×4 at 0.7779 0.5196 0.8269; neighbours 1 P at 1.58 Å
O ×4 at 0.8901 0.8466 0.8198; neighbours 1 P at 1.59 Å
O ×4 at 0.1986 0.6574 0.8875; neighbours 1 P at 1.59 Å
O ×4 at 0.8822 0.5811 0.8861; neighbours 1 P at 1.59 Å
O ×4 at 0.9447 0.7740 0.8823; neighbours 1 P at 1.59 Å
O ×4 at 0.3057 0.8190 0.8632; neighbours 1 P at 1.48 Å, 1 Ga at 1.97 Å
O ×4 at 0.5636 0.9408 0.8594; neighbours 1 P at 1.48 Å, 1 Ga at 1.99 Å
O ×4 at 0.6200 0.7631 0.8588; neighbours 1 P at 1.47 Å, 1 Ga at 1.99 Å
O ×4 at 0.4537 0.7441 0.9930; neighbours 1 P at 1.49 Å, 1 Ga at 1.91 Å
O ×4 at 0.3689 0.9255 0.9897; neighbours 1 P at 1.51 Å, 1 Ga at 1.96 Å
O ×4 at 0.7085 0.8611 0.9877; neighbours 1 P at 1.50 Å, 1 Ga at 1.91 Å
O ×4 at 0.3407 0.6100 0.0546; neighbours 1 P at 1.54 Å, 1 Ga at 1.79 Å
O ×4 at 0.7244 0.5408 0.0685; neighbours 1 P at 1.54 Å, 1 Ga at 1.79 Å
O ×4 at 0.9466 0.9143 0.0722; neighbours 1 P at 1.53 Å, 1 Ga at 1.78 Å
O ×4 at 0.4165 0.7343 0.1377; neighbours 1 P at 1.50 Å, 1 Ga at 1.92 Å
O ×4 at 0.3570 0.9147 0.1366; neighbours 1 P at 1.50 Å, 1 Ga at 1.92 Å
O ×4 at 0.6938 0.8516 0.1325; neighbours 1 P at 1.49 Å, 1 Ga at 1.92 Å
O ×4 at 0.1715 0.7539 0.0383; neighbours 1 O at 1.48 Å, 1 P at 1.62 Å
O ×4 at 0.0378 0.5235 0.0659; neighbours 1 P at 1.57 Å
O ×4 at 0.8909 0.7530 0.0549; neighbours 1 O at 1.42 Å, 1 P at 1.65 Å
O ×4 at 0.0408 0.9453 0.9155; neighbours 2 O at 1.44 Å
O ×4 at 0.8852 0.9930 0.9069; neighbours 2 O at 1.44 Å
O ×4 at 0.5317 0.5356 0.9401; neighbours 2 O at 1.44 Å, 1 Ga at 2.20 Å
O ×4 at 0.3296 0.5280 0.2118; neighbours 2 O at 1.44 Å
O ×4 at 0.4988 0.5520 0.1919; neighbours 2 O at 1.44 Å, 1 Ga at 2.25 Å
O ×4 at 0.9688 0.9728 0.2350; neighbours 2 O at 1.44 Å
O ×4 at 0.0440 0.7447 0.0980; neighbours 2 O at 1.42–1.48 Å
Volume 526.0 Å³ per formula unit, formation energy -52.76 eV per formula unit

---

Li2VO2F
Space group Cc (No. 9), 48 atoms in the conventional cell
Cell: a = 5.825 Å, b = 8.214 Å, c = 9.294 Å, β = 107.95 °
Li ×4 at 0.2351 0.1297 0.7192; neighbours 4 O at 1.98–2.08 Å, 2 F at 2.33 Å
Li ×4 at 0.4275 0.3742 0.6115; neighbours 4 O at 1.98–2.19 Å, 2 F at 2.19 Å
Li ×4 at 0.5801 0.3747 0.9100; neighbours 2 F at 2.06 Å, 4 O at 2.06–2.11 Å
Li ×4 at 0.7463 0.1196 0.7393; neighbours 4 O at 2.03–2.14 Å, 2 F at 2.16–2.20 Å
V ×4 at 0.5886 0.8747 0.9193; neighbours 4 O at 1.95–2.02 Å, 2 F at 2.05 Å, 1 V at 2.84 Å
V ×4 at 0.4158 0.8747 0.5986; neighbours 4 O at 1.88–1.99 Å, 2 F at 2.12–2.14 Å, 1 V at 2.84 Å
O ×4 at 0.2692 0.8790 0.7528; neighbours 2 V at 1.88–2.02 Å, 4 Li at 2.02–2.14 Å
O ×4 at 0.4058 0.6378 0.5727; neighbours 2 V at 1.96 Å, 4 Li at 1.98–2.19 Å
O ×4 at 0.4240 0.1124 0.5727; neighbours 2 V at 1.95–1.97 Å, 4 Li at 2.00–2.18 Å
O ×4 at 0.7383 0.8717 0.7557; neighbours 2 V at 1.97–1.99 Å, 4 Li at 1.98–2.06 Å
F ×4 at 0.5884 0.1239 0.9254; neighbours 2 V at 2.05–2.14 Å, 4 Li at 2.06–2.34 Å
F ×4 at 0.5809 0.6253 0.9227; neighbours 2 V at 2.05–2.12 Å, 4 Li at 2.06–2.33 Å
Volume 52.9 Å³ per formula unit, formation energy -15.75 eV per formula unit

---

CeTiO3
Space group Pm-3m (No. 221), 5 atoms in the conventional cell
Cell: a = 3.897 Å
Ce ×1 at 0.5000 0.5000 0.5000; neighbours 12 O at 2.76 Å
Ti ×1 at 0.0000 0.0000 0.0000; neighbours 6 O at 1.95 Å
O ×3 at 0.5000 0.0000 0.0000; neighbours 2 Ti at 1.95 Å, 4 Ce at 2.76 Å
Volume 59.2 Å³ per formula unit, formation energy -17.16 eV per formula unit
Same arrangement of atoms: TlSiO3, HgRuO3, ThWO3, CsMgF3

---

LiMn4P3O12
Space group P6_3 (No. 173), 40 atoms in the conventional cell
Cell: a = 9.524 Å, c = 6.050 Å
Li ×2 at 0.6667 0.3333 0.5131; neighbours 6 O at 2.18–2.30 Å
Mn ×6 at 0.6958 0.7369 0.7510; neighbours 5 O at 2.04–2.28 Å
Mn ×2 at 0.6667 0.3333 0.9877; neighbours 6 O at 2.17–2.26 Å
P ×6 at 0.6277 0.6059 0.2510; neighbours 4 O at 1.51–1.55 Å
O ×6 at 0.7457 0.6749 0.0522; neighbours 1 P at 1.55 Å, 2 Mn at 2.04–2.28 Å
O ×6 at 0.7459 0.6753 0.4485; neighbours 1 P at 1.54 Å, 2 Mn at 2.05–2.28 Å
O ×6 at 0.5556 0.4192 0.2457; neighbours 1 P at 1.55 Å, 2 Mn at 2.09–2.26 Å, 1 Li at 2.30 Å
O ×6 at 0.8467 0.4943 0.7513; neighbours 1 P at 1.51 Å, 1 Mn at 2.17 Å, 1 Li at 2.18 Å
Volume 237.6 Å³ per formula unit, formation energy -49.39 eV per formula unit
Same arrangement of atoms: LiFe4P3O12